## Relaxed crystal structure (calculated, ±0.7 kcal/mol per atom)

P2O5
Space group Amm2 (No. 38), 14 atoms in the conventional cell
Cell: a = 6.147 Å, b = 4.605 Å, c = 4.591 Å
P ×2 at 0.5000 0.0000 0.9376
P ×2 at 0.0000 0.5000 0.2898
O ×4 at 0.2032 0.0000 0.9616
O ×4 at 0.5000 0.2510 0.1887
O ×2 at 0.0000 0.5000 0.9722
Volume 65.0 Å³ per formula unit, formation energy -277 kcal/mol

---

## Relaxed crystal structures

PO2
Space group Pmm2 (No. 25), 3 atoms in the conventional cell
Cell: a = 2.629 Å, b = 3.225 Å, c = 4.029 Å
P ×1 at 0.0000 0.0000 0.9550
O ×1 at 0.5000 0.0000 0.2039
O ×1 at 0.0000 0.5000 0.8212
Volume 34.2 Å³ per formula unit, formation energy -95 kcal/mol

P4O7
Space group P2_1/c (No. 14), 44 atoms in the conventional cell
Cell: a = 6.713 Å, b = 9.780 Å, c = 11.034 Å, β = 119.88 °
P ×4 at 0.4675 0.3372 0.0522
P ×4 at 0.3528 0.1044 0.1737
P ×4 at 0.0119 0.7086 0.0208
P ×4 at 0.7865 0.6082 0.6180
O ×4 at 0.8900 0.6871 0.3861
O ×4 at 0.7003 0.9711 0.9751
O ×4 at 0.7917 0.8858 0.4912
O ×4 at 0.1807 0.4764 0.2659
O ×4 at 0.0083 0.8147 0.1395
O ×4 at 0.6016 0.7258 0.5780
O ×4 at 0.5169 0.2715 0.6763
Volume 157.0 Å³ per formula unit, formation energy -487 kcal/mol

Pb2P3O10
Space group P1 (No. 1), 15 atoms in the conventional cell
Cell: a = 4.867 Å, b = 5.422 Å, c = 7.849 Å, α = 72.66 °, β = 88.20 °, γ = 82.01 °
P ×1 at 0.7554 0.5861 0.0042
P ×1 at 0.4977 0.6167 0.6756
P ×1 at 0.4584 0.2783 0.3029
Pb ×1 at 0.0277 0.1718 0.7348
Pb ×1 at 0.0185 0.8406 0.3250
O ×1 at 0.4202 0.3522 0.7717
O ×1 at 0.3602 0.0893 0.2174
O ×1 at 0.9026 0.3360 0.9884
O ×1 at 0.9234 0.7771 0.0428
O ×1 at 0.2469 0.4004 0.4116
O ×1 at 0.2650 0.8193 0.5774
O ×1 at 0.7610 0.5897 0.5678
O ×1 at 0.7318 0.1579 0.4048
O ×1 at 0.5824 0.7453 0.8269
O ×1 at 0.5192 0.5360 0.1485
Volume 195.8 Å³ per formula unit, formation energy -712 kcal/mol